Crystal structures (calculated, ±0.05 eV per atom)

K5TlO4
Space group Pbca (No. 61), 80 atoms in the conventional cell
Cell: a = 6.804 Å, b = 20.605 Å, c = 11.675 Å
K ×8 at 0.4298 0.1384 0.2017; neighbours 6 O at 2.67–3.25 Å
K ×8 at 0.4148 0.5018 0.1600; neighbours 4 O at 2.69–2.86 Å
K ×8 at 0.3859 0.7495 0.0878; neighbours 5 O at 2.71–3.55 Å
K ×8 at 0.4193 0.4345 0.4359; neighbours 4 O at 2.55–2.99 Å
K ×8 at 0.3891 0.8285 0.3305; neighbours 4 O at 2.57–2.79 Å
Tl ×8 at 0.3260 0.1234 0.4629; neighbours 4 O at 2.15–2.19 Å
O ×8 at 0.3055 0.5455 0.3672; neighbours 1 Tl at 2.15 Å, 6 K at 2.55–3.16 Å
O ×8 at 0.3589 0.6197 0.0506; neighbours 1 Tl at 2.15 Å, 6 K at 2.57–3.25 Å
O ×8 at 0.2566 0.8755 0.1419; neighbours 1 Tl at 2.16 Å, 5 K at 2.57–2.86 Å
O ×8 at 0.2354 0.2127 0.3763; neighbours 1 Tl at 2.19 Å, 6 K at 2.59–3.55 Å
Volume 204.6 Å³ per formula unit, formation energy -13.12 eV per formula unit

---

CrO2
Space group Cmcm (No. 63), 24 atoms in the conventional cell
Cell: a = 2.853 Å, b = 9.202 Å, c = 9.555 Å
Cr ×8 at 0.0000 0.3661 0.0748; neighbours 6 O at 1.76–2.02 Å
O ×8 at 0.5000 0.2362 0.3963; neighbours 3 Cr at 1.88–1.95 Å
O ×4 at 0.0000 0.4236 0.2500; neighbours 2 Cr at 1.76 Å
O ×4 at 0.5000 0.5000 0.0000; neighbours 4 Cr at 2.02 Å
Volume 31.4 Å³ per formula unit, formation energy -5.52 eV per formula unit

---

Na7Ti2Sn2Si5PO24
Space group P1 (No. 1), 123 atoms in the conventional cell
Cell: a = 8.862 Å, b = 8.863 Å, c = 21.714 Å, α = 89.86 °, β = 89.90 °, γ = 60.15 °
Na: neighbours 6 to 8 O at 2.31–3.05 Å
Ti: neighbours 6 O at 1.83–2.14 Å
Si: neighbours 4 O at 1.60–1.64 Å
Sn: neighbours 6 O at 1.96–2.19 Å
P: neighbours 4 O at 1.52–1.55 Å
O: neighbours 0 to 1 Si at 1.60–1.64 Å, 0 to 1 Sn at 1.96–2.19 Å, 0 to 3 Na at 2.31–3.05 Å, 0 to 1 Ti at 1.83–2.14 Å, 0 to 1 P at 1.52–1.55 Å
Volume 493.1 Å³ per formula unit, formation energy -112.04 eV per formula unit

---

LiNi9O13
Space group Cm (No. 8), 46 atoms in the conventional cell
Cell: a = 9.746 Å, b = 2.816 Å, c = 16.057 Å, β = 98.75 °
Li ×2 at 0.4284 0.0000 0.3125; neighbours 4 O at 1.84–2.01 Å
Ni ×2 at 0.4966 0.0000 0.5131; neighbours 6 O at 1.95–2.09 Å
Ni ×2 at 0.1431 0.5000 0.0438; neighbours 6 O at 2.00–2.06 Å
Ni ×2 at 0.3493 0.0000 0.9544; neighbours 6 O at 1.91–2.09 Å
Ni ×2 at 0.2404 0.5000 0.4331; neighbours 6 O at 1.87–2.37 Å
Ni ×2 at 0.2534 0.0000 0.6023; neighbours 6 O at 1.95–2.08 Å
Ni ×2 at 0.4185 0.5000 0.1202; neighbours 6 O at 1.89–2.24 Å
Ni ×2 at 0.0600 0.0000 0.8800; neighbours 6 O at 1.81–2.05 Å
Ni ×2 at 0.1109 0.0000 0.2415; neighbours 5 O at 1.85–1.94 Å
Ni ×2 at 0.0036 0.0000 0.6771; neighbours 6 O at 1.81–1.98 Å
O ×2 at 0.4978 0.5000 0.9961; neighbours 6 Ni at 2.05–2.24 Å
O ×2 at 0.4156 0.5000 0.2377; neighbours 2 Li at 1.84 Å, 2 Ni at 1.89 Å
O ×2 at 0.1168 0.0000 0.7777; neighbours 2 Ni at 1.81 Å
O ×2 at 0.2915 0.0000 0.0669; neighbours 5 Ni at 1.97–2.01 Å
O ×2 at 0.1905 0.5000 0.9242; neighbours 5 Ni at 1.96–2.09 Å
O ×2 at 0.0849 0.5000 0.1577; neighbours 5 Ni at 1.94–2.16 Å
O ×2 at 0.4364 0.0000 0.8559; neighbours 3 Ni at 1.86–1.91 Å
O ×2 at 0.1361 0.5000 0.3175; neighbours 3 Ni at 1.85–1.98 Å, 1 Li at 2.01 Å
O ×2 at 0.3934 0.0000 0.7026; neighbours 3 Ni at 1.85–1.95 Å
O ×2 at 0.3569 0.0000 0.4121; neighbours 1 Li at 1.84 Å, 3 Ni at 1.87–1.95 Å
O ×2 at 0.1113 0.5000 0.6298; neighbours 5 Ni at 1.98–2.07 Å
O ×2 at 0.1391 0.0000 0.4822; neighbours 5 Ni at 1.95–2.09 Å
O ×2 at 0.3846 0.5000 0.5658; neighbours 6 Ni at 1.98–2.37 Å
Volume 217.8 Å³ per formula unit, formation energy -22.91 eV per formula unit

---

MgGa3
Space group I4/mmm (No. 139), 8 atoms in the conventional cell
Cell: a = 4.099 Å, c = 8.596 Å
Mg ×2 at 0.5000 0.5000 0.5000; neighbours 12 Ga at 2.90–2.97 Å
Ga ×2 at 0.0000 0.0000 0.5000; neighbours 4 Mg at 2.90 Å, 8 Ga at 2.97 Å
Ga ×4 at 0.0000 0.5000 0.2500; neighbours 8 Ga at 2.90–2.97 Å, 4 Mg at 2.97 Å
Volume 72.2 Å³ per formula unit, formation energy -0.31 eV per formula unit
Same arrangement of atoms: CaYb3, SrLa3, NaTl3, RbK3

---

Y2Te4O11
Space group C2/c (No. 15), 68 atoms in the conventional cell
Cell: a = 12.333 Å, b = 5.096 Å, c = 15.943 Å, β = 106.17 °
Y ×8 at 0.8811 0.2524 0.4632; neighbours 8 O at 2.25–2.50 Å
Te ×8 at 0.1280 0.7209 0.8731; neighbours 3 O at 1.86–1.89 Å
Te ×8 at 0.3784 0.7773 0.7999; neighbours 4 O at 1.83–2.33 Å
O ×4 at 0.0000 0.1453 0.7500; neighbours 2 Te at 2.00 Å
O ×8 at 0.0693 0.8910 0.9541; neighbours 1 Te at 1.86 Å, 2 Y at 2.25–2.48 Å
O ×8 at 0.1493 0.9428 0.6691; neighbours 1 Te at 1.83 Å, 1 Y at 2.27 Å
O ×8 at 0.7513 0.5608 0.3714; neighbours 2 Te at 1.89–2.33 Å, 1 Y at 2.42 Å
O ×8 at 0.7923 0.4577 0.5535; neighbours 1 Te at 1.87 Å, 2 Y at 2.29–2.34 Å
O ×8 at 0.0248 0.5837 0.0960; neighbours 1 Te at 1.89 Å, 2 Y at 2.39–2.50 Å
Volume 240.6 Å³ per formula unit, formation energy -35.49 eV per formula unit